# Relaxed crystal structures (calculated, from a machine-learned potential, ±0.7 kcal/mol per atom)

### Cs2MgMnV2Br2O6
Space group Cm (No. 8), 28 atoms in the conventional cell
Cell: a = 18.180 Å, b = 5.458 Å, c = 6.100 Å, β = 91.12 °
Cs ×2 at 0.6707 0.0000 0.1186
Cs ×2 at 0.8283 0.5000 0.1383
Mg ×2 at 0.9959 0.5000 0.8370
Mn ×2 at 0.5001 0.5000 0.3987
V ×2 at 0.8115 0.0000 0.6055
V ×2 at 0.6936 0.5000 0.5871
Br ×2 at 0.5033 0.0000 0.4186
Br ×2 at 0.5025 0.5000 0.9459
O ×4 at 0.7454 0.2474 0.5007
O ×2 at 0.8934 0.0000 0.4582
O ×2 at 0.8145 0.0000 0.8765
O ×2 at 0.6875 0.5000 0.8559
O ×2 at 0.6084 0.5000 0.4556
Volume 302.6 Å³ per formula unit, formation energy -638 kcal/mol

### HgPt2Se3
Space group P-3m1 (No. 164), 12 atoms in the conventional cell
Cell: a = 7.346 Å, c = 5.260 Å
Hg ×2 at 0.3333 0.6667 0.6523
Pt ×1 at 0.0000 0.0000 0.0000
Pt ×3 at 0.5000 0.5000 0.0000
Se ×6 at 0.8282 0.6564 0.7562
Volume 122.9 Å³ per formula unit, formation energy -51 kcal/mol

# Isostructural Cs2ABr4, A = Mn, Co, Cu and Zn, Pnma (No. 62) (±0.03 eV per atom)

| compound | a (Å) | b (Å) | c (Å) | volume per formula unit (Å³) | A–Br distance (Å) | energy of formation (eV per formula unit) |
| --- | --- | --- | --- | --- | --- | --- |
| Cs2MnBr4 | 10.147 | 7.698 | 13.613 | 265.8 | 2.48 | -12.47 |
| Cs2CoBr4 | 10.101 | 7.608 | 13.287 | 255.3 | 2.39 | -10.79 |
| Cs2CuBr4 | 10.050 | 7.905 | 12.694 | 252.1 | 2.35 | -9.72 |
| Cs2ZnBr4 | 10.115 | 7.607 | 13.258 | 255.0 | 2.39 | -12.14 |

# Mixtures of solids and their lowest-energy products at 0 K

CsBr + MnBr2 ⟶ CsMnBr3   −30 ± 4 kJ/mol
Y2Se3 + Ru: no products of lower energy found

# Median bond lengths in relaxed crystals

bond: Cs–Br, Cs–Br, Cs–Br, Cs–Br, Cs–Br, Cs–Br
neighbours: 6, 7, 8, 9, 10, 12
average length, median (Å): 3.29, 3.60, 3.63, 3.75, 3.82, 3.93
average length, middle 80% (Å): 3.27–3.53, 3.58–3.68, 3.56–3.75, 3.69–3.83, 3.64–3.90, 3.78–4.14
crystals: 22, 4, 19, 15, 9, 185
example: CsK2AlBr6, Cs3LiBr4, Cs3CdBr5, Cs2CuBr4, Cs3MnBr5, CsHf2Br9